# Relaxed crystal structures (calculated, ±1.5 kcal/mol per atom)

### Mo5Ge3
Space group I4/mcm (No. 140), 32 atoms in the conventional cell
Cell: a = 9.809 Å, c = 4.970 Å
Ge ×4 at 0.0000 0.0000 0.2500
Ge ×8 at 0.6676 0.1676 0.0000
Mo ×16 at 0.7714 0.0770 0.5000
Mo ×4 at 0.5000 0.0000 0.7500
Volume 119.6 Å³ per formula unit, formation energy -30 kcal/mol

---

### Sn4SI6
Space group C2/m (No. 12), 44 atoms in the conventional cell
Cell: a = 14.005 Å, b = 4.372 Å, c = 25.008 Å, β = 93.31 °
Sn ×4 at 0.2987 0.0000 0.3542
Sn ×4 at 0.2232 0.0000 0.9156
Sn ×4 at 0.3707 0.0000 0.5179
Sn ×4 at 0.0357 0.5000 0.2163
S ×4 at 0.2755 0.5000 0.5518
I ×4 at 0.4328 0.5000 0.4180
I ×4 at 0.1420 0.0000 0.0253
I ×4 at 0.1814 0.0000 0.1814
I ×4 at 0.4393 0.0000 0.1010
I ×4 at 0.3961 0.5000 0.2523
I ×4 at 0.1387 0.5000 0.3350
Volume 382.2 Å³ per formula unit, formation energy -134 kcal/mol

---

### Sr18Ca3Cr14O56
Space group P1 (No. 1), 91 atoms in the conventional cell
Cell: a = 11.039 Å, b = 11.049 Å, c = 14.672 Å, α = 90.13 °, β = 111.99 °, γ = 119.97 °
Sr: neighbours 8 to 9 O at 2.47–3.03 Å
Ca: neighbours 6 O at 2.28–2.75 Å
Cr: neighbours 4 O at 1.65–1.74 Å
O: neighbours 1 Cr at 1.65–1.74 Å, 2 to 3 Sr at 2.47–3.03 Å, 0 to 1 Ca at 2.28–2.75 Å
Volume 1397.1 Å³ per formula unit, formation energy -5591 kcal/mol

---

### CeCo2P2
Space group I4/mmm (No. 139), 10 atoms in the conventional cell
Cell: a = 3.893 Å, c = 9.539 Å
Ce ×2 at 0.5000 0.5000 0.5000
Co ×4 at 0.5000 0.0000 0.7500
P ×4 at 0.0000 0.0000 0.6290
Volume 72.3 Å³ per formula unit, formation energy -122 kcal/mol

---

### LaCo2Ge2
Space group I4/mmm (No. 139), 10 atoms in the conventional cell
Cell: a = 4.050 Å, c = 10.397 Å
La ×2 at 0.5000 0.5000 0.5000
Co ×4 at 0.0000 0.5000 0.2500
Ge ×4 at 0.5000 0.5000 0.1321
Volume 85.3 Å³ per formula unit, formation energy -77 kcal/mol

---

### ThUH4C2P4O16
Space group P2_1/m (No. 11), 56 atoms in the conventional cell
Cell: a = 5.552 Å, b = 19.485 Å, c = 6.893 Å, β = 102.25 °
Th ×2 at 0.0942 0.2500 0.1430
U ×2 at 0.0000 0.5000 0.5000
P ×4 at 0.5991 0.3721 0.2329
P ×4 at 0.3143 0.3617 0.8013
H ×4 at 0.3498 0.4521 0.0231
H ×4 at 0.6336 0.4382 0.9457
C ×4 at 0.4825 0.4134 0.9976
O ×4 at 0.8175 0.3286 0.2037
O ×4 at 0.6778 0.4277 0.3866
O ×4 at 0.3942 0.3269 0.2756
O ×4 at 0.2367 0.4042 0.6186
O ×4 at 0.5116 0.3082 0.7334
O ×4 at 0.1203 0.3215 0.8724
O ×4 at 0.0853 0.4939 0.2653
O ×2 at 0.5651 0.2500 0.8660
O ×2 at 0.9541 0.2500 0.5046
Volume 364.4 Å³ per formula unit, formation energy -1179 kcal/mol

---

### Ag2MgSn2O6
Space group P1 (No. 1), 11 atoms in the conventional cell
Cell: a = 3.152 Å, b = 5.718 Å, c = 8.095 Å, α = 107.42 °, β = 90.05 °, γ = 90.25 °
Mg ×1 at 0.0420 0.1427 0.1956
Ag ×1 at 0.5471 0.0742 0.6299
Ag ×1 at 0.0475 0.8721 0.8298
Sn ×1 at 0.5450 0.4906 0.5040
Sn ×1 at 0.5435 0.5097 0.0203
O ×1 at 0.0418 0.2654 0.9614
O ×1 at 0.0471 0.7234 0.5194
O ×1 at 0.5435 0.3686 0.2337
O ×1 at 0.5443 0.5402 0.7717
O ×1 at 0.0428 0.2360 0.4606
O ×1 at 0.0452 0.7620 0.1027
Volume 139.2 Å³ per formula unit, formation energy -389 kcal/mol

---

### Ta2MoPt
Space group Fm-3m (No. 225), 16 atoms in the conventional cell
Cell: a = 6.408 Å
Ta ×8 at 0.7500 0.2500 0.2500
Mo ×4 at 0.0000 0.0000 0.0000
Pt ×4 at 0.0000 0.5000 0.0000
Volume 65.8 Å³ per formula unit, formation energy -27 kcal/mol